Relaxed crystal structure (computed, ±3 kJ/mol per atom)

### SiO2
Space group Ima2 (No. 46), 72 atoms in the conventional cell
Cell: a = 7.454 Å, b = 16.252 Å, c = 10.146 Å
Si ×8; neighbours 5 O at 1.66–1.86 Å
Si ×8; neighbours 4 O at 1.57–1.74 Å
Si ×4; neighbours 4 O at 1.60–1.62 Å
Si ×4; neighbours 4 O at 1.59–1.75 Å
O ×8; neighbours 2 Si at 1.57–1.67 Å
O ×8; neighbours 2 Si at 1.59–1.70 Å
O ×4; neighbours 2 Si at 1.60 Å
O ×4; neighbours 2 Si at 1.68 Å
O ×8; neighbours 2 Si at 1.62 Å
O ×8; neighbours 2 Si at 1.59–1.66 Å
O ×4; neighbours 3 Si at 1.62–1.86 Å
O ×4; neighbours 3 Si at 1.74 Å
Volume 51.2 Å³ per formula unit, formation energy −858 kJ/mol

---

Relaxed crystal structures (±0.03 eV per atom)

SiO2
Space group P-42_1c (No. 114), 48 atoms in the conventional cell
Cell: a = 11.033 Å, c = 5.047 Å
Si ×8 at 0.6569 0.5883 0.4847; neighbours 4 O at 1.62–1.64 Å
Si ×8 at 0.0796 0.6840 0.2381; neighbours 4 O at 1.60–1.64 Å
O ×8 at 0.3289 0.3006 0.2788; neighbours 2 Si at 1.62–1.64 Å
O ×8 at 0.3753 0.0836 0.4730; neighbours 2 Si at 1.60–1.61 Å
O ×8 at 0.1258 0.0394 0.1648; neighbours 2 Si at 1.63 Å
O ×8 at 0.7274 0.0576 0.8309; neighbours 2 Si at 1.62 Å
Volume 38.4 Å³ per formula unit, formation energy -9.24 eV per formula unit

SiO2
Space group P1 (No. 1), 12 atoms in the conventional cell
Cell: a = 4.711 Å, b = 4.752 Å, c = 6.862 Å, α = 86.83 °, β = 72.74 °, γ = 64.11 °
Si ×1 at 0.8895 0.1951 0.9291; neighbours 5 O at 1.62–1.89 Å
Si ×1 at 0.0069 0.3271 0.4717; neighbours 4 O at 1.58–1.72 Å
Si ×1 at 0.5809 0.7810 0.2061; neighbours 4 O at 1.60–1.63 Å
Si ×1 at 0.3160 0.4995 0.7433; neighbours 4 O at 1.58–1.70 Å
O ×1 at 0.1965 0.0018 0.3351; neighbours 2 Si at 1.59–1.63 Å
O ×1 at 0.7526 0.9982 0.1004; neighbours 2 Si at 1.60–1.62 Å
O ×1 at 0.5763 0.5471 0.0491; neighbours 2 Si at 1.60–1.71 Å
O ×1 at 0.1746 0.3189 0.9210; neighbours 2 Si at 1.60–1.67 Å
O ×1 at 0.2651 0.4070 0.5363; neighbours 2 Si at 1.60–1.62 Å
O ×1 at 0.7335 0.3212 0.7000; neighbours 3 Si at 1.70–1.89 Å
O ×1 at 0.1769 0.8671 0.7712; neighbours 2 Si at 1.58–1.71 Å
O ×1 at 0.7713 0.6009 0.3706; neighbours 2 Si at 1.58–1.62 Å
Volume 32.9 Å³ per formula unit, formation energy -9.05 eV per formula unit

SiO2
Space group Fmm2 (No. 42), 144 atoms in the conventional cell
Cell: a = 9.197 Å, b = 19.121 Å, c = 14.884 Å
Si ×16 at 0.6734 0.3211 0.1358; neighbours 4 O at 1.60 Å
Si ×16 at 0.8295 0.3191 0.8404; neighbours 4 O at 1.60 Å
Si ×16 at 0.6682 0.4177 0.4998; neighbours 4 O at 1.60–1.62 Å
O ×8 at 0.7500 0.2500 0.6019; neighbours 2 Si at 1.61 Å
O ×16 at 0.7810 0.3358 0.7388; neighbours 2 Si at 1.61 Å
O ×16 at 0.7090 0.3844 0.4036; neighbours 2 Si at 1.60 Å
O ×16 at 0.2292 0.3853 0.5761; neighbours 2 Si at 1.60 Å
O ×8 at 0.7500 0.2500 0.3770; neighbours 2 Si at 1.60 Å
O ×8 at 0.5000 0.3036 0.3429; neighbours 2 Si at 1.60 Å
O ×8 at 0.6960 0.5000 0.4948; neighbours 2 Si at 1.60 Å
O ×8 at 0.0000 0.3137 0.6271; neighbours 2 Si at 1.61 Å
O ×8 at 0.5000 0.4016 0.5233; neighbours 2 Si at 1.62 Å
Volume 54.5 Å³ per formula unit, formation energy -9.46 eV per formula unit